Relaxed crystal structure (calculated, ±0.03 eV/atom)

### KTi6Se8
Space group P-3 (No. 147), 15 atoms in the conventional cell
Cell: a = 9.825 Å, c = 3.598 Å
K ×1 at 0.0000 0.0000 0.5000; neighbours 12 Se at 3.33–4.19 Å
Ti ×6 at 0.1303 0.6394 0.2509; neighbours 6 Se at 2.56–2.65 Å
Se ×2 at 0.6667 0.3333 0.2493; neighbours 6 Ti at 2.60 Å
Se ×6 at 0.2991 0.9507 0.2478; neighbours 4 Ti at 2.56–2.65 Å, 2 K at 3.33–4.19 Å
Volume 300.8 Å³ per formula unit, formation energy -1.397 eV/atom